# Relaxed crystal structures (computed, ±1.2 kcal/mol per atom)

Cs6Dy21S34Cl
Space group C2/m (No. 12), 124 atoms in the conventional cell
Cell: a = 17.152 Å, b = 19.504 Å, c = 12.996 Å, β = 128.71 °
Cs ×8; neighbours 1 Cl at 3.41 Å, 8 S at 3.58–4.14 Å
Cs ×4; neighbours 1 Cl at 3.40 Å, 8 S at 3.57–4.13 Å
Dy ×4; neighbours 6 S at 2.71 Å
Dy ×8; neighbours 6 S at 2.62–2.83 Å
Dy ×8; neighbours 6 S at 2.68–2.79 Å
Dy ×4; neighbours 6 S at 2.71–2.78 Å
Dy ×8; neighbours 6 S at 2.61–2.90 Å
Dy ×4; neighbours 6 S at 2.70–2.77 Å
Dy ×2; neighbours 6 S at 2.73–2.76 Å
Dy ×4; neighbours 6 S at 2.65–2.78 Å
S ×4; neighbours 3 Dy at 2.67–2.73 Å, 3 Cs at 3.86–4.07 Å
S ×4; neighbours 3 Dy at 2.65–2.71 Å, 3 Cs at 3.90–4.13 Å
S ×8; neighbours 4 Dy at 2.74–2.77 Å, 1 Cs at 3.64 Å
S ×8; neighbours 3 Dy at 2.61–2.72 Å, 1 Cs at 3.59 Å
S ×8; neighbours 4 Dy at 2.71–2.78 Å, 1 Cs at 3.58 Å
S ×8; neighbours 4 Dy at 2.70–2.78 Å, 1 Cs at 3.61 Å
S ×8; neighbours 3 Dy at 2.68 Å, 3 Cs at 3.91–4.14 Å
S ×8; neighbours 4 Dy at 2.70–2.83 Å, 1 Cs at 3.68 Å
S ×8; neighbours 4 Dy at 2.72–2.79 Å, 1 Cs at 3.57 Å
S ×4; neighbours 5 Dy at 2.77–2.90 Å
Cl ×2; neighbours 6 Cs at 3.40 Å
Volume 1696.2 Å³ per formula unit, formation energy -3325 kcal/mol

CsRe6S8Br3
Space group P2_1/c (No. 14), 72 atoms in the conventional cell
Cell: a = 6.329 Å, b = 18.397 Å, c = 15.545 Å, β = 106.46 °
Cs ×4; neighbours 6 Br at 3.71–4.59 Å, 6 S at 3.71–4.29 Å
Re ×4; neighbours 4 S at 2.39–2.40 Å, 1 Br at 2.53 Å, 4 Re at 2.59–2.63 Å
Re ×4; neighbours 4 S at 2.39–2.40 Å, 1 Br at 2.53 Å, 4 Re at 2.59–2.63 Å
Re ×4; neighbours 5 S at 2.39–2.49 Å, 4 Re at 2.59 Å
Re ×4; neighbours 4 S at 2.39 Å, 4 Re at 2.59–2.63 Å, 1 Br at 2.62 Å
Re ×4; neighbours 4 S at 2.39 Å, 4 Re at 2.59–2.63 Å, 1 Br at 2.62 Å
Re ×4; neighbours 5 S at 2.38–2.49 Å, 4 Re at 2.59 Å
S ×4; neighbours 4 Re at 2.39–2.49 Å
S ×4; neighbours 4 Re at 2.39–2.49 Å
S ×4; neighbours 3 Re at 2.39 Å, 1 Cs at 3.80 Å
S ×4; neighbours 3 Re at 2.38–2.40 Å, 1 Cs at 3.76 Å
S ×4; neighbours 3 Re at 2.39 Å, 1 Cs at 3.82 Å
S ×4; neighbours 3 Re at 2.39 Å, 1 Cs at 4.26 Å
S ×4; neighbours 3 Re at 2.39 Å, 1 Cs at 4.29 Å
S ×4; neighbours 3 Re at 2.39 Å, 1 Cs at 3.71 Å
Br ×4; neighbours 2 Re at 2.62 Å, 2 Cs at 3.89–4.59 Å
Br ×4; neighbours 1 Re at 2.53 Å, 2 Cs at 3.71–3.75 Å
Br ×4; neighbours 1 Re at 2.53 Å, 2 Cs at 3.73–3.75 Å
Volume 434.0 Å³ per formula unit, formation energy -315 kcal/mol

SrNdDyMnO6
Space group F-43m (No. 216), 40 atoms in the conventional cell
Cell: a = 8.016 Å
Sr ×4; neighbours 12 O at 2.84 Å
Nd ×4; neighbours 12 O at 2.84 Å
Dy ×4; neighbours 6 O at 2.14 Å
Mn ×4; neighbours 6 O at 1.87 Å
O ×24; neighbours 1 Mn at 1.87 Å, 1 Dy at 2.14 Å, 2 Sr at 2.84 Å, 2 Nd at 2.84 Å
Volume 128.8 Å³ per formula unit, formation energy -700 kcal/mol

Na2Ti4Ta4Si7S5O48
Space group P1 (No. 1), 210 atoms in the conventional cell
Cell: a = 8.628 Å, b = 15.002 Å, c = 22.116 Å, α = 89.51 °, β = 89.89 °, γ = 89.96 °
Na: neighbours 5 to 6 O at 2.29–2.84 Å
Ta: neighbours 6 O at 1.82–2.22 Å
Ti: neighbours 6 O at 1.76–2.28 Å
Si: neighbours 4 O at 1.58–1.66 Å
S: neighbours 4 O at 1.43–1.52 Å
O: neighbours 0 to 1 Si at 1.58–1.66 Å, 0 to 1 Ti at 1.76–2.28 Å, 0 to 1 Ta at 1.82–2.22 Å, 0 to 1 Na at 2.29–2.84 Å, 0 to 1 S at 1.43–1.52 Å
Volume 954.1 Å³ per formula unit, formation energy -4230 kcal/mol

LiPmHg2
Space group Fm-3m (No. 225), 16 atoms in the conventional cell
Cell: a = 7.104 Å
Li ×4; neighbours 8 Hg at 3.08 Å, 6 Pm at 3.55 Å
Pm ×4; neighbours 8 Hg at 3.08 Å, 6 Li at 3.55 Å
Hg ×8; neighbours 4 Pm at 3.08 Å, 4 Li at 3.08 Å
Volume 89.6 Å³ per formula unit, formation energy -50 kcal/mol

CsPbPSe4
Space group Pnma (No. 62), 28 atoms in the conventional cell
Cell: a = 18.145 Å, b = 7.020 Å, c = 6.689 Å
Cs ×4; neighbours 11 Se at 3.51–4.66 Å
P ×4; neighbours 4 Se at 2.19 Å
Pb ×4; neighbours 8 Se at 2.99–3.63 Å
Se ×4; neighbours 1 P at 2.19 Å, 1 Pb at 3.07 Å, 4 Cs at 3.63–4.25 Å
Se ×8; neighbours 1 P at 2.20 Å, 2 Pb at 3.10–3.20 Å, 3 Cs at 3.67–4.66 Å
Se ×4; neighbours 1 P at 2.20 Å, 3 Pb at 2.99–3.63 Å, 1 Cs at 3.51 Å
Volume 213.0 Å³ per formula unit, formation energy -105 kcal/mol